## Crystal structures (computed, machine-learned potential, ±5 kJ/mol per atom)

Mg6MoNi
Space group Pm (No. 6), 8 atoms in the conventional cell
Cell: a = 5.929 Å, b = 4.360 Å, c = 6.175 Å, β = 110.75 °
Mg ×1 at 0.0588 0.0000 0.3459
Mg ×1 at 0.3101 0.0000 0.8821
Mg ×1 at 0.7131 0.5000 0.1193
Mg ×1 at 0.9092 0.5000 0.6468
Mg ×1 at 0.4355 0.5000 0.6282
Mg ×1 at 0.2437 0.5000 0.1454
Ni ×1 at 0.7454 0.0000 0.8335
Mo ×1 at 0.5843 0.0000 0.3990
Volume 149.2 Å³ per formula unit, formation energy 163 kJ/mol

MgNi2Mo2O8
Space group P-1 (No. 2), 13 atoms in the conventional cell
Cell: a = 4.862 Å, b = 4.902 Å, c = 5.550 Å, α = 89.78 °, β = 87.16 °, γ = 88.20 °
Mg ×1 at 0.5000 0.0000 0.5000
Ni ×2 at 0.5172 0.2543 0.8890
Mo ×2 at 0.9856 0.2924 0.3510
O ×2 at 0.7764 0.5935 0.8773
O ×2 at 0.3084 0.8882 0.8173
O ×2 at 0.7345 0.6086 0.3934
O ×2 at 0.1787 0.9018 0.3483
Volume 132.1 Å³ per formula unit, formation energy -2255 kJ/mol

Mg2NiMo3S8
Space group R3m (No. 160), 42 atoms in the conventional cell
Cell: a = 6.936 Å, c = 18.237 Å
Mg ×3 at 0.3333 0.6667 0.7662
Mg ×3 at 0.0000 0.0000 0.8609
Ni ×3 at 0.6667 0.3333 0.8516
Mo ×9 at 0.4702 0.5298 0.9984
S ×3 at 0.3333 0.6667 0.9060
S ×9 at 0.8264 0.1736 0.9283
S ×9 at 0.5248 0.0496 0.7577
S ×3 at 0.0000 0.0000 0.7284
Volume 253.3 Å³ per formula unit, formation energy -1223 kJ/mol
Same arrangement of atoms: Mg2CrMo3S8, Mg2CoMo3S8, Mg2AlMo3S8, Mg2GaMo3S8